## Crystal structures (computed, ±5 kJ/mol per atom)

### Pb4Zr3TiO12
Space group P1 (No. 1), 20 atoms in the conventional cell
Cell: a = 5.778 Å, b = 5.821 Å, c = 10.021 Å, α = 106.67 °, β = 90.02 °, γ = 119.76 °
Zr ×1 at 0.3532 0.7035 0.1149; neighbours 6 O at 2.01–2.23 Å
Zr ×1 at 0.8535 0.7077 0.6218; neighbours 6 O at 2.01–2.21 Å
Zr ×1 at 0.1047 0.2094 0.3689; neighbours 6 O at 2.03–2.16 Å
Ti ×1 at 0.5999 0.2000 0.8659; neighbours 6 O at 1.88–2.11 Å
Pb ×1 at 0.1941 0.3963 0.7422; neighbours 7 O at 2.45–2.95 Å
Pb ×1 at 0.6964 0.3889 0.2201; neighbours 7 O at 2.42–2.97 Å
Pb ×1 at 0.4489 0.8946 0.4874; neighbours 7 O at 2.40–3.05 Å
Pb ×1 at 0.9404 0.8802 0.9798; neighbours 9 O at 2.41–3.07 Å
O ×1 at 0.7671 0.0119 0.7662; neighbours 1 Ti at 1.89 Å, 1 Zr at 2.21 Å, 3 Pb at 2.45–3.05 Å
O ×1 at 0.2790 0.0072 0.2543; neighbours 2 Zr at 2.03–2.14 Å, 3 Pb at 2.45–3.06 Å
O ×1 at 0.4739 0.5122 0.5159; neighbours 2 Zr at 2.01–2.15 Å, 2 Pb at 2.40–2.83 Å
O ×1 at 0.9713 0.4925 0.0039; neighbours 1 Zr at 2.04 Å, 1 Ti at 2.11 Å, 3 Pb at 2.43–2.95 Å
O ×1 at 0.9746 0.0099 0.5140; neighbours 2 Zr at 2.03–2.15 Å, 2 Pb at 2.47–2.76 Å
O ×1 at 0.4828 0.0078 0.9976; neighbours 1 Ti at 1.88 Å, 1 Zr at 2.23 Å, 3 Pb at 2.42–3.07 Å
O ×1 at 0.5039 0.4933 0.9814; neighbours 1 Zr at 2.04 Å, 1 Ti at 2.09 Å, 3 Pb at 2.41–2.97 Å
O ×1 at 0.9985 0.5088 0.4827; neighbours 2 Zr at 2.01–2.15 Å, 2 Pb at 2.44–2.86 Å
O ×1 at 0.2661 0.0094 0.7426; neighbours 1 Ti at 1.89 Å, 1 Zr at 2.20 Å, 3 Pb at 2.49–3.06 Å
O ×1 at 0.7571 0.0087 0.2276; neighbours 2 Zr at 2.03–2.15 Å, 2 Pb at 2.43–2.75 Å
O ×1 at 0.7714 0.4917 0.7597; neighbours 1 Zr at 2.03 Å, 1 Ti at 2.09 Å, 2 Pb at 2.42–2.76 Å
O ×1 at 0.2869 0.5128 0.2609; neighbours 2 Zr at 2.01–2.16 Å, 2 Pb at 2.45–2.80 Å
Volume 276.1 Å³ per formula unit, formation energy -5061 kJ/mol

---

### PbSe
Space group Cmc2_1 (No. 36), 8 atoms in the conventional cell
Cell: a = 4.227 Å, b = 11.715 Å, c = 4.454 Å
Pb ×4 at 0.5000 0.6268 0.7598; neighbours 7 Se at 2.79–3.73 Å
Se ×4 at 0.0000 0.6355 0.2234; neighbours 7 Pb at 2.79–3.73 Å
Volume 55.1 Å³ per formula unit, formation energy -94 kJ/mol

---

### P4Se3
Space group Pnma (No. 62), 56 atoms in the conventional cell
Cell: a = 10.769 Å, b = 9.735 Å, c = 13.766 Å
P ×8 at 0.9282 0.3643 0.2521; neighbours 2 P at 2.23 Å, 1 Se at 2.25 Å
P ×4 at 0.7756 0.2500 0.1777; neighbours 2 P at 2.23 Å, 1 Se at 2.25 Å
P ×4 at 0.0374 0.2500 0.0305; neighbours 3 Se at 2.25 Å
P ×8 at 0.7418 0.8647 0.1620; neighbours 2 P at 2.23 Å, 1 Se at 2.24 Å
P ×4 at 0.5950 0.7500 0.2431; neighbours 2 P at 2.24 Å, 1 Se at 2.25 Å
P ×4 at 0.5216 0.7500 0.9985; neighbours 3 Se at 2.25 Å
Se ×8 at 0.0610 0.4271 0.1344; neighbours 2 P at 2.25 Å
Se ×4 at 0.8290 0.2500 0.0195; neighbours 2 P at 2.25 Å
Se ×8 at 0.6547 0.9261 0.0205; neighbours 2 P at 2.24 Å
Se ×4 at 0.4285 0.7500 0.1449; neighbours 2 P at 2.25 Å
Volume 180.4 Å³ per formula unit, formation energy -36 kJ/mol

---

### Li11FeW7O28
Space group Cm (No. 8), 94 atoms in the conventional cell
Cell: a = 11.883 Å, b = 11.860 Å, c = 8.139 Å, β = 90.12 °
Li ×4 at 0.5052 0.8491 0.8967; neighbours 6 O at 1.91–2.41 Å
Li ×4 at 0.6312 0.7187 0.6454; neighbours 5 O at 1.91–2.29 Å
Li ×4 at 0.3701 0.7163 0.6441; neighbours 5 O at 1.92–2.35 Å
Li ×4 at 0.7800 0.8723 0.3577; neighbours 5 O at 1.91–2.34 Å
Li ×4 at 0.2208 0.8709 0.3613; neighbours 6 O at 1.92–2.48 Å
Li ×2 at 0.6460 0.0000 0.0973; neighbours 6 O at 1.96–2.42 Å
Fe ×2 at 0.3657 0.0000 0.1104; neighbours 6 O at 1.95–2.20 Å
W ×4 at 0.2518 0.2494 0.0007; neighbours 4 O at 1.76–1.82 Å
W ×2 at 0.6443 0.0000 0.6404; neighbours 6 O at 1.78–2.19 Å
W ×2 at 0.3547 0.0000 0.6435; neighbours 6 O at 1.76–2.18 Å
W ×2 at 0.0010 0.0000 0.4990; neighbours 4 O at 1.77 Å
W ×4 at 0.5002 0.8533 0.3628; neighbours 6 O at 1.76–2.22 Å
O ×2 at 0.6125 0.0000 0.8541; neighbours 1 W at 1.78 Å, 3 Li at 2.02–2.23 Å
O ×2 at 0.3803 0.0000 0.8649; neighbours 1 W at 1.83 Å, 1 Fe at 2.01 Å, 2 Li at 2.34 Å
O ×4 at 0.6306 0.7488 0.8762; neighbours 1 W at 1.76 Å, 2 Li at 1.91 Å
O ×4 at 0.3726 0.7490 0.8762; neighbours 1 W at 1.76 Å, 2 Li at 1.93–1.98 Å
O ×4 at 0.5016 0.6231 0.6228; neighbours 1 W at 1.77 Å, 2 Li at 1.92 Å
O ×4 at 0.4965 0.8920 0.6072; neighbours 3 W at 2.04–2.19 Å, 1 Li at 2.41 Å
O ×4 at 0.7333 0.8812 0.6136; neighbours 1 W at 1.78 Å, 3 Li at 2.01–2.29 Å
O ×4 at 0.2645 0.8832 0.6165; neighbours 1 W at 1.76 Å, 3 Li at 2.01–2.35 Å
O ×4 at 0.6169 0.7625 0.3775; neighbours 1 W at 1.76 Å, 3 Li at 2.01–2.34 Å
O ×4 at 0.3818 0.7641 0.3851; neighbours 1 W at 1.77 Å, 3 Li at 2.03–2.30 Å
O ×2 at 0.6045 0.0000 0.3878; neighbours 3 W at 2.11–2.15 Å, 1 Li at 2.42 Å
O ×2 at 0.3847 0.0000 0.3797; neighbours 3 W at 2.18–2.22 Å, 1 Fe at 2.20 Å, 2 Li at 2.48 Å
O ×2 at 0.8778 0.0000 0.3760; neighbours 1 W at 1.77 Å, 2 Li at 1.91 Å
O ×2 at 0.1235 0.0000 0.3747; neighbours 1 W at 1.77 Å, 2 Li at 1.92 Å
O ×4 at 0.7472 0.8706 0.1250; neighbours 1 W at 1.76 Å, 2 Li at 1.93–1.96 Å
O ×4 at 0.2563 0.8784 0.1251; neighbours 1 W at 1.82 Å, 1 Fe at 1.95 Å, 1 Li at 1.97 Å
O ×4 at 0.4918 0.8879 0.1421; neighbours 1 W at 1.84 Å, 1 Fe at 2.02 Å, 2 Li at 2.06–2.29 Å
Volume 573.5 Å³ per formula unit, formation energy -10496 kJ/mol

---

### Mg4Sn5Te3O18
Space group P1 (No. 1), 60 atoms in the conventional cell
Cell: a = 9.178 Å, b = 9.230 Å, c = 11.000 Å, α = 91.13 °, β = 95.02 °, γ = 118.72 °
Mg ×1 at 0.6335 0.6601 0.9370; neighbours 5 O at 1.94–2.37 Å
Mg ×1 at 0.9495 0.6523 0.0131; neighbours 6 O at 2.00–2.48 Å
Mg ×1 at 0.3743 0.0218 0.5590; neighbours 5 O at 2.01–2.16 Å
Mg ×1 at 0.0371 0.6621 0.4766; neighbours 5 O at 1.97–2.32 Å
Mg ×1 at 0.9220 0.3099 0.5258; neighbours 6 O at 2.01–2.39 Å
Mg ×1 at 0.5617 0.9242 0.4155; neighbours 5 O at 1.99–2.23 Å
Mg ×1 at 0.4639 0.3760 0.0744; neighbours 6 O at 2.03–2.49 Å
Mg ×1 at 0.0889 0.4214 0.9604; neighbours 5 O at 1.95–2.33 Å
Sn ×1 at 0.7173 0.6961 0.2413; neighbours 6 O at 1.99–2.22 Å
Sn ×1 at 0.6888 0.9896 0.7380; neighbours 6 O at 2.00–2.15 Å
Sn ×1 at 0.3220 0.8755 0.0005; neighbours 4 O at 2.09–2.61 Å
Sn ×1 at 0.2776 0.4142 0.4589; neighbours 5 O at 2.10–2.77 Å
Sn ×1 at 0.6890 0.5651 0.5206; neighbours 4 O at 2.12–2.60 Å
Sn ×1 at 0.9464 0.1356 0.2744; neighbours 5 O at 1.97–2.10 Å
Sn ×1 at 0.0054 0.8189 0.7633; neighbours 6 O at 1.97–2.27 Å
Sn ×1 at 0.7267 0.1777 0.0225; neighbours 4 O at 2.15–2.32 Å
Sn ×1 at 0.3068 0.2998 0.7660; neighbours 7 O at 2.02–2.77 Å
Sn ×1 at 0.2638 0.9845 0.2686; neighbours 6 O at 1.99–2.23 Å
Te ×1 at 0.6427 0.2877 0.2986; neighbours 4 O at 1.88–2.08 Å
Te ×1 at 0.0419 0.0829 0.9943; neighbours 4 O at 1.89–2.19 Å
Te ×1 at 0.9951 0.9994 0.5280; neighbours 4 O at 1.94–2.39 Å
Te ×1 at 0.6886 0.3375 0.7676; neighbours 4 O at 1.91–2.18 Å
Te ×1 at 0.3032 0.6387 0.7145; neighbours 4 O at 1.89–2.31 Å
Te ×1 at 0.3426 0.6384 0.2162; neighbours 4 O at 1.90–2.07 Å
O ×1 at 0.4944 0.1255 0.3981; neighbours 1 Te at 1.91 Å, 2 Mg at 2.16–2.23 Å, 1 Sn at 2.23 Å
O ×1 at 0.8637 0.7239 0.3978; neighbours 2 Sn at 2.02–2.18 Å, 1 Mg at 2.06 Å
O ×1 at 0.9155 0.6377 0.6329; neighbours 2 Sn at 1.98–2.12 Å, 1 Mg at 2.09 Å
O ×1 at 0.1446 0.0722 0.8381; neighbours 1 Te at 2.05 Å, 2 Sn at 2.13–2.16 Å
O ×1 at 0.1331 0.8667 0.1102; neighbours 2 Sn at 1.99–2.17 Å, 1 Mg at 2.07 Å
O ×1 at 0.8536 0.9214 0.6598; neighbours 1 Te at 1.94 Å, 2 Sn at 2.13–2.27 Å
O ×1 at 0.8586 0.4043 0.9356; neighbours 2 Mg at 2.04–2.15 Å, 1 Sn at 2.15 Å, 1 Te at 2.18 Å
O ×1 at 0.8060 0.0775 0.4239; neighbours 2 Mg at 1.99–2.12 Å, 1 Sn at 2.10 Å, 1 Te at 2.39 Å
O ×1 at 0.1485 0.9445 0.6230; neighbours 1 Te at 1.94 Å, 1 Mg at 2.04 Å, 1 Sn at 2.10 Å
O ×1 at 0.5577 0.7918 0.8316; neighbours 1 Sn at 2.00 Å, 1 Mg at 2.01 Å, 1 Te at 2.31 Å
O ×1 at 0.7425 0.5783 0.0970; neighbours 1 Sn at 2.00 Å, 3 Mg at 2.00–2.32 Å
O ×1 at 0.4312 0.1739 0.1716; neighbours 1 Mg at 2.08 Å, 1 Te at 2.08 Å, 1 Sn at 2.08 Å
O ×1 at 0.1199 0.2257 0.6000; neighbours 1 Te at 1.94 Å, 2 Sn at 2.24–2.37 Å, 1 Mg at 2.39 Å
O ×1 at 0.5725 0.4481 0.2951; neighbours 1 Te at 1.88 Å, 2 Sn at 2.15–2.60 Å, 1 Mg at 2.49 Å
O ×1 at 0.2275 0.8491 0.4128; neighbours 2 Mg at 1.97–2.10 Å, 1 Sn at 1.99 Å
O ×1 at 0.2042 0.6263 0.0649; neighbours 2 Mg at 1.95–2.48 Å, 1 Te at 1.97 Å, 1 Sn at 2.18 Å
O ×1 at 0.1956 0.4484 0.8089; neighbours 1 Te at 1.93 Å, 1 Mg at 1.97 Å, 1 Sn at 2.13 Å
O ×1 at 0.4200 0.8704 0.2296; neighbours 1 Te at 1.90 Å, 2 Sn at 2.21–2.61 Å, 1 Mg at 2.23 Å
O ×1 at 0.1254 0.7294 0.8669; neighbours 2 Sn at 1.97–2.09 Å, 1 Mg at 2.26 Å
O ×1 at 0.7910 0.2316 0.6735; neighbours 1 Te at 1.98 Å, 1 Mg at 2.04 Å, 1 Sn at 2.13 Å
O ×1 at 0.5098 0.4049 0.8918; neighbours 1 Sn at 2.02 Å, 2 Mg at 2.08 Å
O ×1 at 0.4115 0.5194 0.6680; neighbours 1 Te at 1.89 Å, 2 Sn at 2.14–2.45 Å
O ×1 at 0.2248 0.3000 0.0022; neighbours 1 Te at 1.89 Å, 2 Mg at 2.03–2.07 Å, 1 Sn at 2.77 Å
O ×1 at 0.7892 0.4124 0.4507; neighbours 1 Te at 1.99 Å, 2 Mg at 2.01–2.32 Å, 1 Sn at 2.18 Å
O ×1 at 0.0432 0.3533 0.3658; neighbours 2 Sn at 1.97–2.10 Å, 1 Mg at 2.11 Å
O ×1 at 0.1511 0.1135 0.3253; neighbours 3 Sn at 2.02–2.77 Å
O ×1 at 0.5506 0.7194 0.3432; neighbours 1 Mg at 1.99 Å, 1 Sn at 2.06 Å, 1 Te at 2.07 Å
O ×1 at 0.1526 0.5387 0.5607; neighbours 1 Te at 1.98 Å, 2 Mg at 2.07–2.15 Å, 1 Sn at 2.31 Å
O ×1 at 0.8754 0.1123 0.8921; neighbours 1 Te at 1.95 Å, 2 Sn at 2.15–2.32 Å
O ×1 at 0.5933 0.1256 0.8344; neighbours 1 Te at 1.91 Å, 2 Sn at 2.15–2.23 Å
O ×1 at 0.5145 0.9114 0.5932; neighbours 1 Sn at 2.00 Å, 2 Mg at 2.01–2.03 Å
O ×1 at 0.8124 0.9206 0.1794; neighbours 2 Sn at 1.97 Å
O ×1 at 0.8615 0.7711 0.8957; neighbours 2 Mg at 1.94–2.06 Å, 1 Sn at 1.97 Å
O ×1 at 0.4508 0.2314 0.6688; neighbours 1 Mg at 2.04 Å, 1 Sn at 2.07 Å, 1 Te at 2.10 Å
O ×1 at 0.9768 0.2347 0.1099; neighbours 2 Sn at 2.02–2.21 Å, 1 Te at 2.19 Å, 1 Mg at 2.33 Å
O ×1 at 0.4881 0.6153 0.1125; neighbours 1 Te at 1.91 Å, 2 Mg at 2.14–2.37 Å, 1 Sn at 2.22 Å
Volume 406.0 Å³ per formula unit, formation energy -5231 kJ/mol

---

### GaTeI7
Space group Pc (No. 7), 18 atoms in the conventional cell
Cell: a = 7.143 Å, b = 7.181 Å, c = 15.601 Å, β = 102.98 °
Ga ×2 at 0.2849 0.5071 0.8075; neighbours 4 I at 2.54–2.57 Å
Te ×2 at 0.0058 0.9131 0.6550; neighbours 3 I at 2.71–2.73 Å
I ×2 at 0.3228 0.1575 0.8279; neighbours 1 Ga at 2.54 Å
I ×2 at 0.5131 0.6759 0.9336; neighbours 1 Ga at 2.56 Å
I ×2 at 0.3716 0.6129 0.6642; neighbours 1 Ga at 2.57 Å
I ×2 at 0.9430 0.6087 0.8105; neighbours 1 Ga at 2.56 Å
I ×2 at 0.7924 0.6705 0.5379; neighbours 1 Te at 2.73 Å
I ×2 at 0.7083 0.1217 0.6835; neighbours 1 Te at 2.72 Å
I ×2 at 0.1245 0.1313 0.5360; neighbours 1 Te at 2.71 Å
Volume 389.9 Å³ per formula unit, formation energy -274 kJ/mol

---

### NbHO3
Space group P1 (No. 1), 20 atoms in the conventional cell
Cell: a = 6.589 Å, b = 6.627 Å, c = 6.631 Å, α = 108.62 °, β = 109.62 °, γ = 110.03 °
Nb ×1 at 0.9787 0.4830 0.9623; neighbours 6 O at 1.78–2.20 Å
Nb ×1 at 0.4702 0.0186 0.9827; neighbours 6 O at 1.78–2.19 Å
Nb ×1 at 0.9702 0.9788 0.4533; neighbours 6 O at 1.81–2.18 Å
Nb ×1 at 0.5153 0.5565 0.5386; neighbours 6 O at 1.83–2.19 Å
H ×1 at 0.4485 0.8307 0.2724; neighbours 1 O at 0.98 Å
H ×1 at 0.4471 0.2038 0.6441; neighbours 1 O at 0.98 Å
H ×1 at 0.7566 0.4586 0.3159; neighbours 1 O at 0.98 Å
H ×1 at 0.0489 0.2568 0.2067; neighbours 1 O at 0.98 Å
O ×1 at 0.6811 0.2203 0.9006; neighbours 2 Nb at 1.93 Å
O ×1 at 0.3189 0.8111 0.1271; neighbours 1 H at 0.98 Å, 2 Nb at 2.08–2.11 Å
O ×1 at 0.3215 0.2193 0.5293; neighbours 1 H at 0.98 Å, 2 Nb at 2.08–2.13 Å
O ×1 at 0.6705 0.8045 0.4759; neighbours 2 Nb at 1.87–2.00 Å
O ×1 at 0.9654 0.7007 0.2810; neighbours 2 Nb at 1.81–2.20 Å
O ×1 at 0.0162 0.3038 0.7288; neighbours 2 Nb at 1.78–2.18 Å
O ×1 at 0.6012 0.3370 0.2911; neighbours 1 H at 0.98 Å, 2 Nb at 2.05–2.19 Å
O ×1 at 0.4218 0.7193 0.7364; neighbours 2 Nb at 1.83–1.96 Å
O ×1 at 0.1890 0.9932 0.7897; neighbours 2 Nb at 1.78–2.16 Å
O ×1 at 0.8118 0.0382 0.2163; neighbours 2 Nb at 1.81–2.19 Å
O ×1 at 0.1794 0.4002 0.2230; neighbours 1 H at 0.98 Å, 2 Nb at 2.07–2.15 Å
O ×1 at 0.8012 0.6027 0.7895; neighbours 2 Nb at 1.89 Å
Volume 55.8 Å³ per formula unit, formation energy -1103 kJ/mol

---

### MgCuMn3O8
Space group C2/m (No. 12), 26 atoms in the conventional cell
Cell: a = 10.128 Å, b = 5.655 Å, c = 5.873 Å, β = 123.38 °
Mg ×2 at 0.0000 0.5000 0.0000; neighbours 6 O at 2.04–2.12 Å
Mn ×2 at 0.5000 0.0000 0.5000; neighbours 6 O at 1.90–1.94 Å
Mn ×4 at 0.2500 0.2500 0.5000; neighbours 6 O at 1.88–1.92 Å
Cu ×2 at 0.5000 0.5000 0.5000; neighbours 6 O at 1.99–2.22 Å
O ×4 at 0.2289 0.5000 0.6996; neighbours 3 Mn at 1.92–1.94 Å
O ×4 at 0.2613 0.0000 0.7214; neighbours 2 Mn at 1.88 Å, 1 Mg at 2.04 Å, 1 Cu at 2.22 Å
O ×8 at 0.4763 0.7613 0.7022; neighbours 2 Mn at 1.90–1.92 Å, 1 Cu at 1.99 Å, 1 Mg at 2.12 Å
Volume 140.4 Å³ per formula unit, formation energy -2309 kJ/mol